Crystal structure (computed, machine-learned potential, ±3 kJ/mol per atom)

Mg3NbO4
Space group Pm-3m (No. 221), 8 atoms in the conventional cell
Cell: a = 4.328 Å
Mg ×3 at 0.0000 0.5000 0.5000
Nb ×1 at 0.0000 0.0000 0.0000
O ×3 at 0.5000 0.0000 0.0000
O ×1 at 0.5000 0.5000 0.5000
Volume 81.1 Å³ per formula unit, formation energy -1894 kJ/mol
Same arrangement of atoms: SrCa3O4, LiMg3O4, KNa3H4, Mg3NiO4